Solid-state reactions, energies at 0 K (calculated, machine-learned potential)

2 CsF + CaO → Cs2O + CaF2   42 ± 2 kcal/mol
2 Na3N + 3 CdI2 → 6 NaI + Cd3N2   -252 ± 13 kcal/mol
3 BeI2 + 2 LaN → Be3N2 + 2 LaI3   -185 ± 10 kcal/mol

3 NaF + GaCl3 -> 3 NaCl + GaF3   -1.27 ± 0.07 eV
2 Li3N + 3 MgI2 -> 6 LiI + Mg3N2   -6.55 ± 0.6 eV
4 KI + HfS2 -> 2 K2S + HfI4   6.30 ± 0.3 eV

3 ZnTe + Cd3N2 ⟶ Zn3N2 + 3 CdTe
Formation energies (kJ/mol): ZnTe -117.17; Cd3N2 228.45; Zn3N2 -23.10; CdTe -102.53.
ΔE = 1×(-23.10) + 3×(-102.53) − 3×(-117.17) − 1×(228.45) ≈ -208 ± 40 kJ/mol

3 ZnBr2 + 2 NdI3 ⟶ 3 ZnI2 + 2 NdBr3
Formation energies (kJ/mol): ZnBr2 -320.4; NdI3 -593.9; ZnI2 -217.1; NdBr3 -841.7.
ΔE = 3×(-217.1) + 2×(-841.7) − 3×(-320.4) − 2×(-593.9) ≈ -186 ± 12 kJ/mol

2 SrF2 + HfCl4 ⟶ 2 SrCl2 + HfF4
Formation energies (kJ/mol): SrF2 -1231.9; HfCl4 -1003.1; SrCl2 -837.4; HfF4 -1941.1.
ΔE = 2×(-837.4) + 1×(-1941.1) − 2×(-1231.9) − 1×(-1003.1) ≈ -149 ± 8 kJ/mol

3 SrS + Y2Se3 ⟶ 3 SrSe + Y2S3
Formation energies (kJ/mol): SrS -479.61; Y2Se3 -1059.67; SrSe -459.49; Y2S3 -1175.48.
ΔE = 3×(-459.49) + 1×(-1175.48) − 3×(-479.61) − 1×(-1059.67) ≈ -55 ± 30 kJ/mol

6 CdCl2 + Zr3N4 ⟶ 2 Cd3N2 + 3 ZrCl4
Formation energies (kJ/mol): CdCl2 -394.3; Zr3N4 -1137.0; Cd3N2 228.5; ZrCl4 -988.4.
ΔE = 2×(228.5) + 3×(-988.4) − 6×(-394.3) − 1×(-1137.0) ≈ 995 ± 80 kJ/mol

3 Li2S + 2 K3N ⟶ 2 Li3N + 3 K2S
Formation energies (kJ/mol): Li2S -447.1; K3N 186.0; Li3N -167.8; K2S -362.9.
ΔE = 2×(-167.8) + 3×(-362.9) − 3×(-447.1) − 2×(186.0) ≈ -455 ± 60 kJ/mol

4 CsCl + ZrS2 = 2 Cs2S + ZrCl4   136 ± 6 kcal/mol
3 Ag2O + Nd2Se3 = 3 Ag2Se + Nd2O3   −182 ± 10 kcal/mol
3 BeCl2 + 2 LaBr3 = 3 BeBr2 + 2 LaCl3   14 ± 3 kcal/mol
3 ZnSe + Al2O3 = 3 ZnO + Al2Se3   156 ± 8 kcal/mol
3 AgCl + AlI3 = 3 AgI + AlCl3   −51 ± 1.7 kcal/mol
3 BeTe + Y2S3 = 3 BeS + Y2Te3   −21 ± 8 kcal/mol
Ga2Se3 + 2 YCl3 = 2 GaCl3 + Y2Se3   69 ± 9 kcal/mol
3 Na2Se + Zn3N2 = 2 Na3N + 3 ZnSe   179 ± 11 kcal/mol
3 MgS + 2 LaI3 = 3 MgI2 + La2S3   13 ± 7 kcal/mol
Li2S + K2O = Li2O + K2S   −40 ± 3 kcal/mol